Crystal structure (calculated, from a machine-learned potential, ±0.7 kcal/mol per atom)

Li2V3F8
Space group C2/m (No. 12), 26 atoms in the conventional cell
Cell: a = 10.902 Å, b = 6.202 Å, c = 5.073 Å, β = 114.95 °
Li ×4; neighbours 4 F at 1.84–2.02 Å
V ×4; neighbours 6 F at 2.06–2.11 Å
V ×2; neighbours 6 F at 2.08 Å
F ×8; neighbours 1 Li at 1.84 Å, 2 V at 2.06–2.08 Å
F ×4; neighbours 2 Li at 1.88–2.02 Å, 2 V at 2.11 Å
F ×4; neighbours 3 V at 2.06–2.08 Å
Volume 155.5 Å³ per formula unit, formation energy -888 kcal/mol

* * *

Crystal structures (±0.03 eV per atom)

### Na2V2F7
Space group C2/c (No. 15), 176 atoms in the conventional cell
Cell: a = 12.681 Å, b = 7.372 Å, c = 24.540 Å, β = 99.90 °
Na ×4 at 0.0000 0.0000 0.0000; neighbours 8 F at 2.42–2.82 Å
Na ×4 at 0.0000 0.5000 0.0000; neighbours 8 F at 2.19–2.77 Å
Na ×4 at 0.7500 0.2500 0.5000; neighbours 8 F at 2.42–2.85 Å
Na ×4 at 0.0000 0.2104 0.2500; neighbours 8 F at 2.35–2.89 Å
Na ×8 at 0.7509 0.4502 0.2506; neighbours 8 F at 2.27–2.93 Å
Na ×8 at 0.3769 0.4824 0.1208; neighbours 7 F at 2.15–2.69 Å
V ×4 at 0.2500 0.7500 0.0000; neighbours 6 F at 1.92–1.96 Å
V ×4 at 0.0000 0.7566 0.2500; neighbours 6 F at 1.92–1.94 Å
V ×8 at 0.1263 0.2379 0.1254; neighbours 6 F at 1.93–1.95 Å
V ×8 at 0.8776 0.4919 0.1281; neighbours 6 F at 2.02–2.05 Å
V ×8 at 0.1266 0.7396 0.1256; neighbours 6 F at 2.02–2.04 Å
F ×8 at 0.8373 0.4184 0.0474; neighbours 2 V at 1.92–2.03 Å, 2 Na at 2.61–2.85 Å
F ×8 at 0.9185 0.5607 0.2097; neighbours 2 V at 1.94–2.05 Å, 2 Na at 2.63–2.89 Å
F ×8 at 0.9854 0.2843 0.1423; neighbours 2 V at 1.93–2.04 Å, 2 Na at 2.62–2.67 Å
F ×8 at 0.7688 0.6965 0.1099; neighbours 2 V at 1.93–2.04 Å, 2 Na at 2.50–2.70 Å
F ×8 at 0.1393 0.7193 0.0446; neighbours 2 V at 1.94–2.03 Å, 2 Na at 2.50–2.82 Å
F ×8 at 0.1121 0.7564 0.2063; neighbours 2 V at 1.92–2.02 Å, 2 Na at 2.38–2.93 Å
F ×8 at 0.5701 0.4961 0.1073; neighbours 2 V at 1.94–2.04 Å, 2 Na at 2.53–2.63 Å
F ×8 at 0.1803 0.4812 0.1429; neighbours 2 V at 1.94–2.04 Å, 2 Na at 2.62–2.64 Å
F ×8 at 0.7792 0.3141 0.1571; neighbours 2 V at 2.02 Å, 1 Na at 2.58 Å
F ×8 at 0.9720 0.6731 0.0969; neighbours 2 V at 2.03 Å, 2 Na at 2.69–2.77 Å
F ×8 at 0.3309 0.5374 0.0316; neighbours 1 V at 1.96 Å, 3 Na at 2.20–2.42 Å
F ×8 at 0.5821 0.4472 0.2911; neighbours 1 V at 1.93 Å, 3 Na at 2.15–2.51 Å
F ×8 at 0.1663 0.1912 0.2044; neighbours 1 V at 1.95 Å, 3 Na at 2.27–2.55 Å
F ×8 at 0.0892 0.2778 0.0458; neighbours 1 V at 1.95 Å, 3 Na at 2.19–2.51 Å
Volume 141.2 Å³ per formula unit, formation energy −33.88 eV per formula unit

### NaVF3
Space group Pm-3m (No. 221), 5 atoms in the conventional cell
Cell: a = 4.063 Å
Na ×1 at 0.0000 0.0000 0.0000; neighbours 12 F at 2.87 Å
V ×1 at 0.5000 0.5000 0.5000; neighbours 6 F at 2.03 Å
F ×3 at 0.0000 0.5000 0.5000; neighbours 2 V at 2.03 Å, 4 Na at 2.87 Å
Volume 67.1 Å³ per formula unit, formation energy −14.39 eV per formula unit

### NaV3F10
Space group Cc (No. 9), 56 atoms in the conventional cell
Cell: a = 7.446 Å, b = 15.594 Å, c = 7.444 Å, β = 119.95 °
Na ×4 at 0.6291 0.3765 0.0003; neighbours 8 F at 2.09–2.68 Å
V ×4 at 0.1313 0.3768 0.9999; neighbours 6 F at 1.90–1.97 Å
V ×4 at 0.6316 0.6272 0.0000; neighbours 6 F at 1.82–1.99 Å
V ×4 at 0.1316 0.6262 1.0000; neighbours 6 F at 1.81–1.99 Å
F ×4 at 0.6318 0.5108 0.9996; neighbours 1 V at 1.82 Å, 1 Na at 2.09 Å
F ×4 at 0.1321 0.7422 0.0004; neighbours 1 V at 1.81 Å, 1 Na at 2.09 Å
F ×4 at 0.9314 0.8720 0.5901; neighbours 2 V at 1.92–1.98 Å, 1 Na at 2.65 Å
F ×4 at 0.3314 0.8721 0.4097; neighbours 2 V at 1.91–1.99 Å, 1 Na at 2.64 Å
F ×4 at 0.2189 0.6205 0.2899; neighbours 2 V at 1.92–1.97 Å, 1 Na at 2.65 Å
F ×4 at 0.4192 0.6277 0.6998; neighbours 2 V at 1.90–1.99 Å, 1 Na at 2.64 Å
F ×4 at 0.1314 0.4994 0.9999; neighbours 2 V at 1.91–1.98 Å
F ×4 at 0.6315 0.7533 0.0001; neighbours 2 V at 1.93–1.97 Å
F ×4 at 0.8440 0.6276 0.3000; neighbours 2 V at 1.90–1.99 Å, 1 Na at 2.68 Å
F ×4 at 0.0443 0.6206 0.7102; neighbours 2 V at 1.92–1.97 Å, 1 Na at 2.68 Å
Volume 187.2 Å³ per formula unit, formation energy −44.15 eV per formula unit

### Na3VF6
Space group Fm-3m (No. 225), 40 atoms in the conventional cell
Cell: a = 8.109 Å
Na ×8 at 0.7500 0.7500 0.2500; neighbours 12 F at 2.87 Å
Na ×4 at 0.0000 0.5000 0.0000; neighbours 6 F at 2.14 Å
V ×4 at 0.0000 0.0000 0.0000; neighbours 6 F at 1.91 Å
F ×24 at 0.0000 0.5000 0.7360; neighbours 1 V at 1.91 Å, 5 Na at 2.14–2.87 Å
Volume 133.3 Å³ per formula unit, formation energy −30.31 eV per formula unit

### NaVF6
Space group Pnma (No. 62), 32 atoms in the conventional cell
Cell: a = 9.373 Å, b = 5.830 Å, c = 7.584 Å
Na ×4 at 0.0052 0.2500 0.6677; neighbours 7 F at 2.29–2.46 Å
V ×4 at 0.2709 0.7500 0.6152; neighbours 6 F at 1.73–1.81 Å
F ×8 at 0.8606 0.0394 0.4506; neighbours 1 V at 1.81 Å, 2 Na at 2.29–2.46 Å
F ×4 at 0.6996 0.7500 0.6750; neighbours 1 V at 1.73 Å
F ×8 at 0.6080 0.4688 0.3324; neighbours 1 V at 1.75 Å, 1 Na at 2.32 Å
F ×4 at 0.3316 0.7500 0.3921; neighbours 1 V at 1.79 Å, 1 Na at 2.29 Å
Volume 103.6 Å³ per formula unit, formation energy −22.24 eV per formula unit

### NaV3F7
Space group Imma (No. 74), 44 atoms in the conventional cell
Cell: a = 7.074 Å, b = 10.577 Å, c = 7.265 Å
Na ×4 at 0.7500 0.7500 0.7500; neighbours 8 F at 2.42–2.65 Å
V ×4 at 0.0000 0.0000 0.0000; neighbours 6 F at 2.07 Å
V ×4 at 0.7500 0.2500 0.7500; neighbours 6 F at 1.95–2.07 Å
V ×4 at 0.0000 0.0000 0.5000; neighbours 6 F at 2.06–2.23 Å
F ×4 at 0.5000 0.2500 0.8642; neighbours 2 V at 1.95 Å
F ×8 at 0.5000 0.0938 0.2479; neighbours 2 V at 2.06–2.08 Å, 2 Na at 2.42 Å
F ×16 at 0.7640 0.8898 0.0519; neighbours 3 V at 2.07–2.23 Å, 1 Na at 2.65 Å
Volume 135.9 Å³ per formula unit, formation energy −31.72 eV per formula unit

### NaVF3
Space group Pnma (No. 62), 20 atoms in the conventional cell
Cell: a = 5.660 Å, b = 7.814 Å, c = 5.431 Å
Na ×4 at 0.0593 0.7500 0.9832; neighbours 8 F at 2.26–2.80 Å
V ×4 at 0.5000 0.5000 0.0000; neighbours 6 F at 2.07 Å
F ×4 at 0.4491 0.7500 0.1176; neighbours 2 V at 2.08 Å, 2 Na at 2.26–2.32 Å
F ×8 at 0.3035 0.5618 0.6920; neighbours 2 V at 2.07 Å, 3 Na at 2.27–2.80 Å
Volume 60.0 Å³ per formula unit, formation energy −14.93 eV per formula unit

### NaZr2VF11
Space group C2/m (No. 12), 30 atoms in the conventional cell
Cell: a = 9.128 Å, b = 6.744 Å, c = 7.765 Å, β = 116.11 °
Na ×2 at 0.0000 0.0000 0.0000; neighbours 8 F at 2.19–2.73 Å
Zr ×4 at 0.9968 0.5000 0.7662; neighbours 7 F at 1.95–2.14 Å
V ×2 at 0.5000 0.5000 0.5000; neighbours 6 F at 2.07–2.08 Å
F ×8 at 0.9873 0.2074 0.6918; neighbours 1 Zr at 2.05 Å, 1 V at 2.08 Å, 1 Na at 2.73 Å
F ×2 at 0.0000 0.5000 0.5000; neighbours 2 Zr at 2.08 Å
F ×4 at 0.0000 0.6703 0.0000; neighbours 2 Zr at 2.14 Å, 1 Na at 2.22 Å
F ×4 at 0.2484 0.5000 0.3511; neighbours 1 Zr at 2.01 Å, 1 V at 2.07 Å
F ×4 at 0.2344 0.5000 0.8917; neighbours 1 Zr at 1.95 Å, 1 Na at 2.19 Å
Volume 214.6 Å³ per formula unit, formation energy −55.09 eV per formula unit

* * *

Average voltages against Li, lowest structures at 0 K (±0.13 V)

composition without Li	step	Li per unit of it	voltage against Li metal (V)
V2OF5	V2OF5 to LiV2OF5	0 to 1	3.30
V3OF11	V3OF11 to Li4V3OF11	0 to 4	4.32

* * *

composition without Li: VF3, VF3, VF4, VF4
step: VF3 to LiV2F6, LiV2F6 to LiVF3, VF4 to LiVF4, LiVF4 to Li2VF4
Li per unit of it: 0 to 0.5, 0.5 to 1, 0 to 1, 1 to 2
voltage against Li metal (V): 2.78, 2.13, 4.81, 2.31

* * *

Crystal structures (±0.07 eV/atom)

V3O4F2
Space group P-1 (No. 2), 18 atoms in the conventional cell
Cell: a = 4.625 Å, b = 5.493 Å, c = 7.517 Å, α = 84.67 °, β = 87.37 °, γ = 86.51 °
V ×1 at 0.5000 0.5000 0.5000
V ×2 at 0.4539 0.1351 0.8185
V ×1 at 0.0000 0.0000 0.5000
V ×2 at 0.9947 0.3317 0.1634
O ×2 at 0.8008 0.0388 0.2673
O ×2 at 0.6922 0.8681 0.9356
O ×2 at 0.6961 0.1978 0.6038
O ×2 at 0.7024 0.5411 0.2649
F ×2 at 0.8009 0.3675 0.9320
F ×2 at 0.8031 0.6985 0.6023
Volume 94.8 Å³ per formula unit, formation energy -2.702 eV/atom

---

Co7H4P6O24
Space group P-1 (No. 2), 41 atoms in the conventional cell
Cell: a = 6.442 Å, b = 7.844 Å, c = 9.439 Å, α = 104.47 °, β = 109.13 °, γ = 101.09 °
Co ×2 at 0.0542 0.7121 0.5139
Co ×2 at 0.2844 0.8117 0.2843
Co ×2 at 0.3859 0.4572 0.1102
Co ×1 at 0.0000 0.0000 0.0000
P ×2 at 0.2272 0.1462 0.7789
P ×2 at 0.4107 0.2311 0.3721
P ×2 at 0.0858 0.5808 0.8284
H ×2 at 0.8162 0.1227 0.1923
H ×2 at 0.3668 0.4169 0.5610
O ×2 at 0.2078 0.9335 0.7252
O ×2 at 0.2254 0.1862 0.9464
O ×2 at 0.3796 0.7948 0.5094
O ×2 at 0.9838 0.8283 0.3366
O ×2 at 0.1260 0.5422 0.1649
O ×2 at 0.7405 0.9500 0.7610
O ×2 at 0.6967 0.4651 0.0872
O ×2 at 0.7296 0.7054 0.5243
O ×2 at 0.5213 0.6154 0.6886
O ×2 at 0.5505 0.7549 0.2279
O ×2 at 0.9461 0.4553 0.3465
O ×2 at 0.8911 0.2162 0.0937
Volume 416.2 Å³ per formula unit, formation energy -1.989 eV/atom

---

H16Cl2O15
Space group Pbca (No. 61), 264 atoms in the conventional cell
Cell: a = 10.038 Å, b = 11.969 Å, c = 19.396 Å
H ×8 at 0.8548 0.8548 0.0702
H ×8 at 0.8847 0.9083 0.9990
H ×8 at 0.5007 0.6572 0.1327
H ×8 at 0.5128 0.7973 0.1409
H ×8 at 0.5389 0.7166 0.2104
H ×8 at 0.0057 0.5052 0.4131
H ×8 at 0.8714 0.5278 0.3745
H ×8 at 0.7667 0.4936 0.0486
H ×8 at 0.9265 0.4922 0.0686
H ×8 at 0.8434 0.6106 0.0751
H ×8 at 0.9067 0.8769 0.4311
H ×8 at 0.9056 0.9499 0.3654
H ×8 at 0.8873 0.7138 0.1581
H ×8 at 0.7388 0.7201 0.1363
H ×8 at 0.5931 0.6299 0.2954
H ×8 at 0.5831 0.7554 0.3114
Cl ×8 at 0.7479 0.9511 0.2483
Cl ×8 at 0.6622 0.7597 0.4515
O ×8 at 0.7995 0.0079 0.1891
O ×8 at 0.6055 0.9447 0.2454
O ×8 at 0.7847 0.0163 0.3102
O ×8 at 0.8044 0.8418 0.2546
O ×8 at 0.6266 0.8300 0.3937
O ×8 at 0.6179 0.6475 0.4392
O ×8 at 0.6027 0.8028 0.5132
O ×8 at 0.8054 0.7604 0.4589
O ×8 at 0.8612 0.9265 0.0464
O ×8 at 0.5475 0.7238 0.1579
O ×8 at 0.9401 0.5630 0.4022
O ×8 at 0.8534 0.5385 0.0481
O ×8 at 0.9654 0.9105 0.3968
O ×8 at 0.8288 0.7198 0.1182
O ×8 at 0.5386 0.6956 0.2864
Volume 291.3 Å³ per formula unit, formation energy -0.807 eV/atom

---

NpNiSi2
Space group Cmcm (No. 63), 16 atoms in the conventional cell
Cell: a = 4.020 Å, b = 16.077 Å, c = 3.994 Å
Np ×4 at 0.5000 0.3951 0.2500
Si ×4 at 0.5000 0.0399 0.2500
Si ×4 at 0.0000 0.2496 0.2500
Ni ×4 at 0.5000 0.1799 0.2500
Volume 64.5 Å³ per formula unit, formation energy -0.683 eV/atom

---

NpB6
Space group Pm-3m (No. 221), 7 atoms in the conventional cell
Cell: a = 4.089 Å
Np ×1 at 0.0000 0.0000 0.0000
B ×6 at 0.1984 0.5000 0.5000
Volume 68.3 Å³ per formula unit, formation energy -0.381 eV/atom
Same arrangement of atoms: LuB6, ErB6, LaB6, BaB6

---

NaAlCr2H2O8
Space group C2/c (No. 15), 56 atoms in the conventional cell
Cell: a = 13.290 Å, b = 5.330 Å, c = 10.243 Å, β = 111.64 °
Na ×4 at 0.5000 0.2069 0.7500
Al ×4 at 0.7500 0.2500 0.0000
Cr ×8 at 0.9001 0.2395 0.5357
H ×8 at 0.7974 0.2691 0.8289
O ×8 at 0.6281 0.2606 0.6302
O ×8 at 0.6378 0.4588 0.9139
O ×8 at 0.5282 0.7697 0.6158
O ×8 at 0.8388 0.4881 0.5810
Volume 168.6 Å³ per formula unit, formation energy -1.362 eV/atom

* * *

Polymorphs of MgV3OF11 (±2 kcal/mol)

a) P1, 205.5 Å³ per formula unit, energy above the lowest 4.2 kcal/mol
   Mg: 5 F at 1.90–2.06 Å
   V: 0 to 1 O at 1.63–2.09 Å, 5 to 6 F at 1.68–2.05 Å
   O: 2 V at 1.63–2.09 Å
   F: 0 to 1 Mg at 1.90–2.06 Å, 1 to 2 V at 1.68–2.05 Å

b) P1, 195.8 Å³ per formula unit, energy above the lowest 10.0 kcal/mol
   Mg: 4 F at 1.90–1.94 Å, 1 O at 2.41 Å
   V: 0 to 1 O at 1.64–2.26 Å, 5 to 6 F at 1.69–2.23 Å
   O: 2 V at 1.64–2.26 Å, 1 Mg at 2.41 Å
   F: 1 to 2 V at 1.69–2.23 Å, 0 to 1 Mg at 1.90–1.94 Å

c) P1, 198.4 Å³ per formula unit, energy above the lowest 0.0 kcal/mol
   Mg: 5 F at 1.91–2.05 Å
   V: 0 to 1 O at 1.62–2.01 Å, 5 to 6 F at 1.69–2.31 Å
   O: 2 V at 1.62–2.01 Å
   F: 1 to 2 V at 1.69–2.31 Å, 0 to 1 Mg at 1.91–2.05 Å

* * *

Lowest-energy products of mixtures of solids, 0 K

2 VF5 + 5 Be = 2 V + 5 BeF2
Formation energies (eV): VF5 -15.633; Be 0.000; V 0.000; BeF2 -10.728.
ΔE = 2×(0.000) + 5×(-10.728) − 2×(-15.633) − 5×(0.000) ≈ -22.37 ± 0.3 eV

BBr3 + Sc = B + ScBr3
Formation energies (eV): BBr3 -2.42; Sc 0.00; B 0.00; ScBr3 -7.37.
ΔE = 1×(0.00) + 1×(-7.37) − 1×(-2.42) − 1×(0.00) = -4.95 ± 0.1 eV

Er2O3 + Gd2O3: no products of lower energy found

PuF4 + 2 Ba = Pu + 2 BaF2
Formation energies (eV): PuF4 -18.99; Ba 0.00; Pu 0.00; BaF2 -12.58.
ΔE = 1×(0.00) + 2×(-12.58) − 1×(-18.99) − 2×(0.00) = -6.17 ± 0.14 eV

5 FeF2 + 4 Nb = 5 Fe + 2 Nb2F5
Formation energies (eV): FeF2 -7.40; Nb 0.00; Fe 0.00; Nb2F5 -19.94.
ΔE = 5×(0.00) + 2×(-19.94) − 5×(-7.40) − 4×(0.00) = -2.88 ± 0.4 eV

B2O3 + P2O5 = 2 BPO4
Formation energies (eV): B2O3 -13.42; P2O5 -15.77; BPO4 -15.72.
ΔE = 2×(-15.72) − 1×(-13.42) − 1×(-15.77) = -2.25 ± 0.2 eV

PmI3 + Zn: no products of lower energy found

Np2O5 + RuO2: no products of lower energy found